## MgPr2Se4 polymorphs (calculated, ±5 kJ/mol)

1) Pca2_1, 182.5 Å³ per formula unit, energy above the lowest 0.0 kJ/mol; a = 13.451 Å, b = 8.068 Å, c = 13.455 Å
   Pr: 6 to 7 Se at 2.85–3.20 Å
   Mg: 6 Se at 2.63–2.91 Å
   Se: 1 to 2 Mg at 2.63–2.91 Å, 3 to 4 Pr at 2.85–3.20 Å
2) Pnma, 209.9 Å³ per formula unit, energy above the lowest 23.7 kJ/mol; a = 14.358 Å, b = 8.479 Å, c = 6.896 Å
   Pr: 6 Se at 2.92–2.99 Å
   Mg: 4 Se at 2.51–2.59 Å
   Se: 1 Mg at 2.51–2.59 Å, 3 Pr at 2.92–2.99 Å
3) I-42d, 168.0 Å³ per formula unit, energy above the lowest 13.4 kJ/mol; a = 8.582 Å, c = 9.123 Å
   Pr: 8 Se at 2.88–3.22 Å
   Mg: 4 Se at 2.73 Å
   Se: 1 Mg at 2.73 Å, 4 Pr at 2.88–3.22 Å
4) Pnma, 196.3 Å³ per formula unit, energy above the lowest 53.3 kJ/mol; a = 13.444 Å, b = 4.095 Å, c = 14.261 Å
   Pr: 6 Se at 2.84–3.04 Å
   Mg: 5 Se at 2.64–2.75 Å
   Se: 0 to 3 Mg at 2.64–2.75 Å, 2 to 4 Pr at 2.84–3.04 Å
5) P2_1/c, 196.1 Å³ per formula unit, energy above the lowest 76.7 kJ/mol; a = 7.556 Å, b = 8.738 Å, c = 13.161 Å, β = 115.5 °
   Pr: 7 Se at 2.91–3.19 Å
   Mg: 4 Se at 2.46–2.60 Å
   Se: 1 Mg at 2.46–2.60 Å, 3 to 4 Pr at 2.91–3.19 Å
6) P-1, 186.9 Å³ per formula unit, energy above the lowest 55.7 kJ/mol; a = 7.405 Å, b = 10.500 Å, c = 11.031 Å, α = 63.7 °, β = 83.2 °, γ = 76.4 °
   Pr: 7 Se at 2.86–3.90 Å
   Mg: 5 Se at 2.61–2.77 Å
   Se: 0 to 2 Mg at 2.61–2.77 Å, 3 to 4 Pr at 2.86–3.90 Å

---

## Relaxed crystal structures (±0.05 eV/atom)

### Pr2Se2F
Space group C2/m (No. 12), 10 atoms in the conventional cell
Cell: a = 7.559 Å, b = 5.730 Å, c = 5.868 Å, β = 97.81 °
Pr ×4 at 0.7672 0.0000 0.2347; neighbours 1 F at 2.28 Å, 5 Se at 2.94–3.01 Å
Se ×4 at 0.8326 0.0000 0.7396; neighbours 5 Pr at 2.94–3.01 Å
F ×2 at 0.5000 0.0000 0.0000; neighbours 2 Pr at 2.28 Å
Volume 125.9 Å³ per formula unit, formation energy -2.534 eV/atom

---

### Ca5In2Sb6
Space group Pbam (No. 55), 26 atoms in the conventional cell
Cell: a = 12.043 Å, b = 14.191 Å, c = 4.545 Å
Ca ×4 at 0.1777 0.4858 0.5000; neighbours 7 Sb at 3.24–3.63 Å, 2 In at 3.63 Å, 4 Ca at 3.89–4.33 Å
Ca ×4 at 0.9089 0.2478 0.5000; neighbours 6 Sb at 3.19–3.24 Å, 3 Ca at 3.68–4.33 Å, 4 In at 3.76–3.85 Å
Ca ×2 at 0.5000 0.5000 0.5000; neighbours 6 Sb at 3.11–3.20 Å, 4 Ca at 3.68–3.89 Å
In ×4 at 0.1631 0.2864 0.0000; neighbours 4 Sb at 2.80–2.93 Å, 6 Ca at 3.63–3.85 Å
Sb ×4 at 0.4630 0.0960 0.0000; neighbours 1 Sb at 2.87 Å, 1 In at 2.93 Å, 6 Ca at 3.24–3.63 Å
Sb ×4 at 0.3491 0.4066 0.0000; neighbours 1 In at 2.81 Å, 6 Ca at 3.20–3.27 Å
Sb ×4 at 0.1618 0.1711 0.5000; neighbours 2 In at 2.80 Å, 4 Ca at 3.11–3.26 Å
Volume 388.3 Å³ per formula unit, formation energy -0.869 eV/atom

---

### CsMg6Si
Space group Amm2 (No. 38), 16 atoms in the conventional cell
Cell: a = 4.744 Å, b = 6.148 Å, c = 18.072 Å
Cs ×2 at 0.5000 0.5000 0.2035; neighbours 8 Mg at 3.99–4.50 Å, 2 Si at 4.02 Å, 2 Cs at 4.74 Å
Mg ×4 at 0.5000 0.2463 0.4370; neighbours 1 Si at 2.72 Å, 8 Mg at 2.98–3.12 Å, 1 Cs at 4.50 Å
Mg ×4 at 0.0000 0.7504 0.0480; neighbours 2 Si at 2.83 Å, 6 Mg at 3.07–3.37 Å, 2 Cs at 3.99 Å
Mg ×2 at 0.0000 0.0000 0.3832; neighbours 8 Mg at 2.98–3.35 Å
Mg ×2 at 0.0000 0.5000 0.3817; neighbours 8 Mg at 3.01–3.37 Å, 2 Cs at 4.00 Å
Si ×2 at 0.5000 0.0000 0.0606; neighbours 6 Mg at 2.72–2.83 Å, 2 Cs at 4.02 Å
Volume 263.5 Å³ per formula unit, formation energy 0.176 eV/atom

---

## Relaxed crystal structures (±4 kJ/mol per atom)

PrSe2
Space group P2_1/c (No. 14), 12 atoms in the conventional cell
Cell: a = 8.397 Å, b = 4.164 Å, c = 8.332 Å, β = 90.10 °
Pr ×4 at 0.2242 0.7229 0.3729; neighbours 9 Se at 2.96–3.22 Å
Se ×4 at 0.5021 0.6818 0.1173; neighbours 1 Se at 2.47 Å, 4 Pr at 2.99–3.22 Å
Se ×4 at 0.1336 0.2435 0.1251; neighbours 5 Pr at 2.96–3.15 Å
Volume 72.8 Å³ per formula unit, formation energy -558 kJ/mol

Pr12Si5Se28
Space group P3 (No. 143), 90 atoms in the conventional cell
Cell: a = 10.500 Å, c = 23.915 Å
Pr ×3 at 0.4636 0.4461 0.1947; neighbours 8 Se at 2.86–3.72 Å
Pr ×3 at 0.4552 0.4261 0.6793; neighbours 8 Se at 2.90–3.17 Å
Pr ×3 at 0.4560 0.4388 0.4352; neighbours 8 Se at 2.89–3.19 Å
Pr ×3 at 0.4628 0.4357 0.9340; neighbours 8 Se at 2.92–3.34 Å
Pr ×3 at 0.6999 0.8024 0.0675; neighbours 8 Se at 2.87–3.40 Å
Pr ×3 at 0.6850 0.7940 0.3139; neighbours 8 Se at 2.90–3.32 Å
Pr ×3 at 0.6782 0.7841 0.5528; neighbours 8 Se at 2.86–3.48 Å
Pr ×3 at 0.6940 0.7967 0.8104; neighbours 8 Se at 2.93–3.15 Å
Si ×1 at 0.3333 0.6667 0.7434; neighbours 6 Se at 2.47–2.60 Å
Si ×1 at 0.6667 0.3333 0.0830; neighbours 4 Se at 2.26 Å
Si ×1 at 0.6667 0.3333 0.3345; neighbours 4 Se at 2.25–2.28 Å
Si ×1 at 0.6667 0.3333 0.5803; neighbours 4 Se at 2.21–2.30 Å
Si ×1 at 0.6667 0.3333 0.8287; neighbours 4 Se at 2.21–2.28 Å
Si ×1 at 0.3333 0.6667 0.9935; neighbours 6 Se at 2.44–2.64 Å
Si ×1 at 0.0000 0.0000 0.4571; neighbours 4 Se at 2.22–2.28 Å
Si ×1 at 0.0000 0.0000 0.2118; neighbours 4 Se at 2.26 Å
Si ×1 at 0.0000 0.0000 0.7043; neighbours 4 Se at 2.20–2.29 Å
Si ×1 at 0.0000 0.0000 0.9588; neighbours 4 Se at 2.25–2.27 Å
Se ×3 at 0.4255 0.5033 0.3087; neighbours 4 Pr at 2.86–3.15 Å
Se ×3 at 0.4190 0.5249 0.0464; neighbours 1 Si at 2.44 Å, 4 Pr at 2.96–3.72 Å
Se ×3 at 0.4190 0.5148 0.8025; neighbours 1 Si at 2.60 Å, 4 Pr at 2.93–3.34 Å
Se ×3 at 0.4188 0.4954 0.5602; neighbours 4 Pr at 2.86–3.11 Å
Se ×3 at 0.4380 0.1929 0.1188; neighbours 1 Si at 2.27 Å, 3 Pr at 3.11–3.23 Å
Se ×3 at 0.4386 0.1872 0.3710; neighbours 1 Si at 2.28 Å, 3 Pr at 2.98–3.15 Å
Se ×3 at 0.4384 0.1798 0.6181; neighbours 1 Si at 2.30 Å, 3 Pr at 2.90–3.14 Å
Se ×3 at 0.4388 0.1866 0.8661; neighbours 1 Si at 2.28 Å, 3 Pr at 2.98–3.10 Å
Se ×1 at 0.6667 0.3333 0.2405; neighbours 1 Si at 2.25 Å, 3 Pr at 3.11 Å
Se ×1 at 0.6667 0.3333 0.4881; neighbours 1 Si at 2.21 Å, 3 Pr at 3.19 Å
Se ×1 at 0.6667 0.3333 0.7361; neighbours 1 Si at 2.21 Å, 3 Pr at 3.14 Å
Se ×1 at 0.6667 0.3333 0.9883; neighbours 1 Si at 2.26 Å, 3 Pr at 3.12 Å
Se ×3 at 0.5902 0.7622 0.1798; neighbours 4 Pr at 2.87–3.32 Å
Se ×3 at 0.5877 0.7551 0.4334; neighbours 4 Pr at 2.89–2.99 Å
Se ×3 at 0.5638 0.7430 0.6916; neighbours 1 Si at 2.47 Å, 4 Pr at 2.94–3.48 Å
Se ×3 at 0.5741 0.7521 0.9337; neighbours 1 Si at 2.64 Å, 4 Pr at 2.92–3.40 Å
Se ×3 at 0.8556 0.0851 0.2465; neighbours 1 Si at 2.27 Å, 3 Pr at 3.01–3.14 Å
Se ×3 at 0.8525 0.0799 0.4944; neighbours 1 Si at 2.28 Å, 3 Pr at 2.95–3.13 Å
Se ×3 at 0.8548 0.0818 0.7430; neighbours 1 Si at 2.29 Å, 3 Pr at 2.96–3.11 Å
Se ×3 at 0.8547 0.0842 0.9942; neighbours 1 Si at 2.27 Å, 3 Pr at 3.01–3.15 Å
Se ×1 at 0.0000 0.0000 0.1171; neighbours 1 Si at 2.26 Å, 3 Pr at 3.02 Å
Se ×1 at 0.0000 0.0000 0.3641; neighbours 1 Si at 2.22 Å, 3 Pr at 3.15 Å
Se ×1 at 0.0000 0.0000 0.6123; neighbours 1 Si at 2.20 Å, 3 Pr at 3.30 Å
Se ×1 at 0.0000 0.0000 0.8648; neighbours 1 Si at 2.25 Å, 3 Pr at 3.12 Å
Volume 1141.7 Å³ per formula unit, formation energy -7133 kJ/mol
Same arrangement of atoms: Nd12Si5Se28

PrTe2Se
Space group Cmcm (No. 63), 16 atoms in the conventional cell
Cell: a = 4.254 Å, b = 24.902 Å, c = 4.254 Å
Pr ×4 at 0.5000 0.8228 0.2500; neighbours 5 Se at 2.97–3.08 Å, 4 Te at 3.36 Å
Te ×4 at 0.5000 0.9275 0.7500; neighbours 4 Te at 3.01 Å, 2 Pr at 3.36 Å
Te ×4 at 0.5000 0.5726 0.7500; neighbours 4 Te at 3.01 Å, 2 Pr at 3.36 Å
Se ×4 at 0.5000 0.7036 0.2500; neighbours 5 Pr at 2.97–3.08 Å
Volume 112.7 Å³ per formula unit, formation energy -520 kJ/mol

TlPrSe2
Space group R-3m (No. 166), 12 atoms in the conventional cell
Cell: a = 4.278 Å, c = 22.815 Å
Pr ×3 at 0.0000 0.0000 0.0000; neighbours 6 Se at 2.95 Å
Tl ×3 at 0.6667 0.3333 0.8333; neighbours 6 Se at 3.30 Å
Se ×6 at 0.0000 0.0000 0.7375; neighbours 3 Pr at 2.95 Å, 3 Tl at 3.30 Å
Volume 120.5 Å³ per formula unit, formation energy -590 kJ/mol
Same arrangement of atoms: TlSmSe2, TlEuS2, NaCuO2, NaInO2

Pr2USe5
Space group Pnma (No. 62), 32 atoms in the conventional cell
Cell: a = 12.303 Å, b = 8.412 Å, c = 7.774 Å
Pr ×8 at 0.1773 0.4995 0.0270; neighbours 8 Se at 2.99–3.17 Å
U ×4 at 0.0081 0.7500 0.5735; neighbours 8 Se at 2.79–3.85 Å
Se ×8 at 0.9046 0.9567 0.3328; neighbours 2 U at 2.79–2.85 Å, 2 Pr at 2.99–3.02 Å
Se ×4 at 0.1860 0.7500 0.3313; neighbours 1 U at 2.89 Å, 4 Pr at 3.09–3.17 Å
Se ×4 at 0.0012 0.7500 0.9572; neighbours 1 U at 2.98 Å, 4 Pr at 3.04–3.07 Å
Se ×4 at 0.7841 0.7500 0.6936; neighbours 2 U at 2.91–3.85 Å, 4 Pr at 3.02–3.06 Å
Volume 201.1 Å³ per formula unit, formation energy -1554 kJ/mol

YbPrSe2
Space group R-3m (No. 166), 12 atoms in the conventional cell
Cell: a = 4.135 Å, c = 20.579 Å
Yb ×3 at 0.0000 0.0000 0.5000; neighbours 6 Se at 2.91 Å
Pr ×3 at 0.3333 0.6667 0.6667; neighbours 6 Se at 2.97 Å
Se ×6 at 0.6667 0.3333 0.5804; neighbours 3 Yb at 2.91 Å, 3 Pr at 2.97 Å
Volume 101.6 Å³ per formula unit, formation energy -835 kJ/mol
Same arrangement of atoms: BaEuO2, Ca2NF, LaSmS2, NaCeSe2

---

## Mixtures of solids and their lowest-energy products at 0 K

Pr2Se3 + Yb2Se3 = 2 YbPrSe3   -0.16 ± 0.3 eV
3 ZnI2 + 2 Er = 3 Zn + 2 ErI3   -5.29 ± 0.2 eV
HgS + IrS2: no products of lower energy found
4 UN2 + Sr3N2 = 3 SrN + U4N7   -0.39 ± 0.6 eV
UN2 + 2 Tm = U + 2 TmN   -3.74 ± 0.4 eV
10 CrTe3 + 7 W = 2 Cr5Te8 + 7 WTe2   -3.17 ± 1.5 eV